Crystal structures of VCoSb (computed, machine-learned potential, ±0.5 kcal/mol)

1) F-43m, 48.7 Å³ per formula unit, relative energy 0.0 kcal/mol; a = 5.797 Å
   V (0.000, 0.000, 0.500): 4 Co at 2.51 Å, 6 Sb at 2.90 Å
   Co (0.750, 0.250, 0.250): 4 Sb at 2.51 Å, 4 V at 2.51 Å
   Sb (0.000, 0.000, 0.000): 4 Co at 2.51 Å, 6 V at 2.90 Å

2) C2/m, 45.5 Å³ per formula unit, relative energy 16.1 kcal/mol; a = 9.627 Å, b = 3.626 Å, c = 5.422 Å, β = 105.7 °
   V (0.821, 0.500, 0.164): 4 V at 2.65–3.63 Å, 5 Sb at 2.71–2.85 Å, 5 Co at 2.80–2.98 Å
   Co (0.000, 0.000, 0.500): 6 Sb at 2.58–3.44 Å, 2 Co at 2.71 Å, 4 V at 2.80 Å
   Co (0.500, 0.500, 0.000): 4 Sb at 2.54 Å, 2 Co at 2.71 Å, 6 V at 2.81–2.98 Å
   Sb (0.871, 0.500, 0.696): 5 Co at 2.54–3.44 Å, 5 V at 2.71–2.85 Å, 2 Sb at 3.25 Å

---

Crystal structures of VCr2Te4 (±1.1 kcal/mol)

A) C2/m, 164.3 Å³ per formula unit, energy above the lowest 0.0 kcal/mol
   V: 6 Te at 2.76 Å, 2 Cr at 3.07 Å
   Cr: 6 Te at 2.69–2.78 Å, 1 V at 3.07 Å
   Te: 3 Cr at 2.69 Å, 1 V at 2.76 Å
   Te: 3 Cr at 2.77 Å, 2 V at 2.78 Å
B) Cm, 162.4 Å³ per formula unit, energy above the lowest 3.5 kcal/mol
   V: 6 Te at 2.70–2.84 Å, 3 Cr at 3.11–3.53 Å
   Cr: 6 Te at 2.68–2.81 Å, 1 Cr at 3.23 Å, 2 V at 3.53 Å
   Cr: 6 Te at 2.71–2.78 Å, 1 V at 3.11 Å, 1 Cr at 3.23 Å
   Te: 3 Cr at 2.68–2.71 Å, 1 V at 2.71 Å
   Te: 2 Cr at 2.69–2.72 Å, 2 V at 2.70 Å
   Te: 4 Cr at 2.78–2.81 Å, 1 V at 2.84 Å
   Te: 3 Cr at 2.75–2.79 Å, 2 V at 2.81 Å

---

Crystal structures of VF3 (±7 meV/atom)

a) C2/c, 49.7 Å³ per formula unit, energy above the lowest 0 meV/atom; a = 8.797 Å, b = 5.042 Å, c = 5.369 Å, β = 123.5 °
   V (0.250, 0.250, 0.500): 6 F at 1.91–1.96 Å
   F (0.192, 0.055, 0.753): 2 V at 1.91–1.96 Å
   F (0.500, 0.136, 0.750): 2 V at 1.93 Å
b) P4_2/mnm, 50.7 Å³ per formula unit, energy above the lowest 50 meV/atom; a = 4.870 Å, c = 8.544 Å
   V (0.500, 0.500, 0.321): 6 F at 1.88–1.98 Å
   F (0.674, 0.326, 0.500): 2 V at 1.95 Å
   F (0.713, 0.287, 0.818): 2 V at 1.88–1.98 Å
c) P2_1/c, 50.9 Å³ per formula unit, energy above the lowest 3 meV/atom; a = 7.419 Å, b = 5.120 Å, c = 5.355 Å, β = 90.3 °
   V (0.500, 0.000, 0.000): 6 F at 1.90–1.96 Å
   V (0.000, 0.000, 0.000): 6 F at 1.91–1.94 Å
   F (0.251, 0.899, 0.978): 2 V at 1.92 Å
   F (0.050, 0.306, 0.798): 2 V at 1.91–1.94 Å
   F (0.450, 0.303, 0.805): 2 V at 1.90–1.96 Å

---

Crystal structures of VF5 (±4 kJ/mol)

1) Pnma, 79.2 Å³ per formula unit, energy above the lowest 0.0 kJ/mol; a = 7.404 Å, b = 5.360 Å, c = 15.973 Å
   V: 6 F at 1.69–1.97 Å
   F: 1 to 2 V at 1.69–1.97 Å
2) C2/c, 91.5 Å³ per formula unit, energy above the lowest 247.8 kJ/mol; a = 3.020 Å, b = 10.074 Å, c = 12.048 Å, β = 93.2 °
   V: 6 F at 1.72–1.94 Å
   F: 0 to 2 V at 1.72–1.94 Å
3) C2/c, 74.0 Å³ per formula unit, energy above the lowest 48.8 kJ/mol; a = 8.569 Å, b = 5.949 Å, c = 6.073 Å, β = 107.0 °
   V: 7 F at 1.70–2.01 Å
   F: 1 to 2 V at 1.70–2.01 Å

---

Crystal structures of VFe (±7 meV/atom)

a) Pm-3m, 24.2 Å³ per formula unit, energy above the lowest 0 meV/atom
   V: 8 Fe at 2.51 Å, 6 V at 2.89 Å
   Fe: 8 V at 2.51 Å, 6 Fe at 2.89 Å
b) Cmmm, 24.3 Å³ per formula unit, energy above the lowest 18 meV/atom
   V: 6 V at 2.51–2.96 Å, 8 Fe at 2.51–2.87 Å
   Fe: 6 Fe at 2.51–2.96 Å, 8 V at 2.51–2.87 Å

---

Crystal structures of VFe3 (±0.6 kcal/mol)

A) Fm-3m, 47.3 Å³ per formula unit, energy above the lowest 0.0 kcal/mol
   V: 14 Fe at 2.49–2.87 Å
   Fe: 4 V at 2.49 Å, 10 Fe at 2.49–2.87 Å
   Fe: 8 Fe at 2.49 Å, 6 V at 2.87 Å
B) Cmmm, 47.3 Å³ per formula unit, energy above the lowest 5.1 kcal/mol
   V: 6 V at 2.48–2.91 Å, 8 Fe at 2.51–2.87 Å
   Fe: 10 Fe at 2.46–2.91 Å, 4 V at 2.51–2.87 Å
   Fe: 14 Fe at 2.46–2.91 Å